Relaxed crystal structures (calculated, ±3 kJ/mol per atom)

### Mn2Bi3O7
Space group Cm (No. 8), 48 atoms in the conventional cell
Cell: a = 5.531 Å, b = 21.617 Å, c = 5.597 Å, β = 91.12 °
Mn ×4 at 0.2648 0.9043 0.9777; neighbours 6 O at 2.02–2.36 Å
Mn ×4 at 0.2415 0.5971 0.5098; neighbours 6 O at 1.85–2.42 Å
Bi ×2 at 0.2183 0.0000 0.4383; neighbours 6 O at 2.21–2.65 Å
Bi ×2 at 0.2878 0.5000 0.9289; neighbours 4 O at 2.14–2.36 Å
Bi ×4 at 0.7714 0.8193 0.0283; neighbours 5 O at 2.19–2.80 Å
Bi ×4 at 0.7195 0.6807 0.4448; neighbours 6 O at 2.15–2.78 Å
O ×2 at 0.8380 0.0000 0.5507; neighbours 2 Bi at 2.14–2.21 Å, 2 Mn at 2.18 Å
O ×2 at 0.1717 0.0000 0.0294; neighbours 2 Mn at 2.15 Å, 2 Bi at 2.19–2.30 Å
O ×4 at 0.8344 0.7963 0.4193; neighbours 3 Bi at 2.19–2.58 Å, 1 Mn at 2.42 Å
O ×4 at 0.6763 0.6926 0.0654; neighbours 3 Bi at 2.15–2.80 Å, 1 Mn at 2.21 Å
O ×4 at 0.5636 0.8902 0.2155; neighbours 2 Mn at 1.92–2.12 Å, 2 Bi at 2.19–2.78 Å
O ×4 at 0.9593 0.5867 0.6784; neighbours 2 Mn at 1.85–2.02 Å, 2 Bi at 2.65–2.74 Å
O ×4 at 0.0483 0.9056 0.3369; neighbours 2 Mn at 1.97–2.36 Å, 2 Bi at 2.17–2.31 Å
O ×4 at 0.4148 0.6002 0.8203; neighbours 2 Mn at 1.97–2.11 Å, 2 Bi at 2.25–2.36 Å
Volume 167.3 Å³ per formula unit, formation energy -1701 kJ/mol

---

### Mn2BiO5
Space group Pbam (No. 55), 32 atoms in the conventional cell
Cell: a = 7.523 Å, b = 8.514 Å, c = 5.742 Å
Mn ×4 at 0.0000 0.0000 0.7595; neighbours 6 O at 1.87–1.95 Å, 1 Mn at 2.76 Å
Mn ×4 at 0.0940 0.6496 0.0000; neighbours 5 O at 1.91–2.07 Å
Bi ×4 at 0.3406 0.8348 0.5000; neighbours 8 O at 2.26–2.77 Å
O ×4 at 0.3451 0.5555 0.5000; neighbours 2 Mn at 1.95 Å, 2 Bi at 2.34–2.38 Å
O ×4 at 0.3558 0.5753 0.0000; neighbours 3 Mn at 1.87–2.07 Å
O ×8 at 0.1141 0.8007 0.7529; neighbours 2 Mn at 1.90–1.92 Å, 2 Bi at 2.26–2.77 Å
O ×4 at 0.0000 0.5000 0.7848; neighbours 2 Mn at 1.91 Å, 2 Bi at 2.47 Å
Volume 91.9 Å³ per formula unit, formation energy -1359 kJ/mol

---

### MnBi2O5
Space group P2_1/c (No. 14), 32 atoms in the conventional cell
Cell: a = 6.359 Å, b = 7.733 Å, c = 9.269 Å, β = 90.50 °
Mn ×4 at 0.9936 0.4064 0.6462; neighbours 5 O at 2.06–2.21 Å
Bi ×4 at 0.5425 0.1214 0.8470; neighbours 6 O at 2.11–2.78 Å
Bi ×4 at 0.7519 0.4909 0.0015; neighbours 6 O at 2.05–2.14 Å
O ×4 at 0.7635 0.0184 0.9941; neighbours 2 Mn at 2.10–2.21 Å, 2 Bi at 2.11–2.68 Å
O ×4 at 0.4903 0.1715 0.5514; neighbours 4 Bi at 2.13–2.78 Å
O ×4 at 0.0165 0.1574 0.5701; neighbours 1 Mn at 2.06 Å, 2 Bi at 2.07–2.13 Å
O ×4 at 0.7495 0.3594 0.8070; neighbours 2 Bi at 2.07–2.29 Å, 1 Mn at 2.19 Å
O ×4 at 0.7434 0.5668 0.2127; neighbours 2 Bi at 2.05–2.31 Å, 1 Mn at 2.12 Å
Volume 114.0 Å³ per formula unit, formation energy -963 kJ/mol